Lowest-energy products of mixtures of solids, 0 K (calculated)

K2Se + Sn: no products of lower energy found
PtI4 + BeI2: no products of lower energy found
2 ReF7 + 7 Sr -> 2 Re + 7 SrF2   -5649 ± 40 kJ/mol
3 PtS2 + 4 Er -> 3 Pt + 2 Er2S3   -1990 ± 40 kJ/mol